Crystal structures (computed, ±5 kJ/mol per atom)

### Ca2CuAlAs3O19
Space group P1 (No. 1), 52 atoms in the conventional cell
Cell: a = 5.743 Å, b = 9.998 Å, c = 12.991 Å, α = 96.69 °, β = 100.30 °, γ = 100.83 °
Ca ×1 at 0.7942 0.9203 0.8078; neighbours 8 O at 2.33–2.93 Å
Ca ×1 at 0.2055 0.0796 0.1921; neighbours 8 O at 2.33–2.93 Å
Ca ×1 at 0.5396 0.5196 0.8189; neighbours 7 O at 2.31–2.76 Å
Ca ×1 at 0.4603 0.4802 0.1808; neighbours 7 O at 2.31–2.76 Å
Al ×1 at 0.5000 1.0000 1.0000; neighbours 6 O at 1.84–2.01 Å
Al ×1 at 0.9999 0.5000 0.9999; neighbours 6 O at 1.84–2.04 Å
Cu ×1 at 0.6886 0.2245 0.8711; neighbours 4 O at 1.81–1.84 Å
Cu ×1 at 0.3112 0.7754 0.1287; neighbours 4 O at 1.81–1.84 Å
As ×1 at 0.2271 0.2371 0.9424; neighbours 4 O at 1.67–1.69 Å
As ×1 at 0.7728 0.7627 0.0575; neighbours 4 O at 1.67–1.69 Å
As ×1 at 0.1344 0.7201 0.8506; neighbours 4 O at 1.66–1.75 Å
As ×1 at 0.8656 0.2799 0.1493; neighbours 4 O at 1.66–1.75 Å
As ×1 at 0.7893 0.1867 0.3549; neighbours 4 O at 1.61–1.85 Å
As ×1 at 0.2105 0.8134 0.6450; neighbours 4 O at 1.61–1.85 Å
O ×1 at 0.4107 0.2909 0.8606; neighbours 1 As at 1.69 Å, 1 Cu at 1.83 Å, 1 Ca at 2.42 Å
O ×1 at 0.5892 0.7091 0.1392; neighbours 1 As at 1.69 Å, 1 Cu at 1.83 Å, 1 Ca at 2.42 Å
O ×1 at 0.9614 0.1558 0.8633; neighbours 1 As at 1.68 Å, 1 Cu at 1.84 Å, 1 Ca at 2.34 Å
O ×1 at 0.0385 0.8441 0.1366; neighbours 1 As at 1.68 Å, 1 Cu at 1.84 Å, 1 Ca at 2.34 Å
O ×1 at 0.3321 0.1410 0.0291; neighbours 1 As at 1.67 Å, 1 Al at 1.89 Å, 1 Ca at 2.47 Å
O ×1 at 0.6678 0.8590 0.9709; neighbours 1 As at 1.67 Å, 1 Al at 1.89 Å, 1 Ca at 2.47 Å
O ×1 at 0.7935 0.6217 0.9801; neighbours 1 As at 1.67 Å, 1 Al at 1.86 Å, 1 Ca at 2.32 Å
O ×1 at 0.2063 0.3782 0.0197; neighbours 1 As at 1.67 Å, 1 Al at 1.86 Å, 1 Ca at 2.32 Å
O ×1 at 0.3217 0.7296 0.7578; neighbours 2 As at 1.75–1.85 Å, 2 Ca at 2.76–2.93 Å
O ×1 at 0.6782 0.2704 0.2421; neighbours 2 As at 1.75–1.85 Å, 2 Ca at 2.76–2.93 Å
O ×1 at 0.1827 0.8739 0.9263; neighbours 1 As at 1.67 Å, 1 Al at 2.01 Å, 1 Ca at 2.63 Å
O ×1 at 0.8172 0.1260 0.0736; neighbours 1 As at 1.67 Å, 1 Al at 2.01 Å, 1 Ca at 2.62 Å
O ×1 at 0.2300 0.6001 0.9174; neighbours 1 As at 1.68 Å, 1 Al at 2.04 Å, 1 Ca at 2.56 Å
O ×1 at 0.7699 0.3998 0.0824; neighbours 1 As at 1.68 Å, 1 Al at 2.04 Å, 1 Ca at 2.56 Å
O ×1 at 0.8491 0.6848 0.7835; neighbours 1 As at 1.66 Å, 2 Ca at 2.34–2.43 Å
O ×1 at 0.1508 0.3152 0.2164; neighbours 1 As at 1.66 Å, 2 Ca at 2.34–2.43 Å
O ×1 at 0.9399 0.0779 0.3088; neighbours 1 As at 1.64 Å, 1 Ca at 2.33 Å
O ×1 at 0.0598 0.9221 0.6912; neighbours 1 As at 1.64 Å, 1 Ca at 2.33 Å
O ×1 at 0.0189 0.3011 0.6765; neighbours 2 O at 1.25–1.28 Å
O ×1 at 0.9815 0.6985 0.3234; neighbours 2 O at 1.25–1.28 Å
O ×1 at 0.8934 0.3015 0.4591; neighbours 1 As at 1.61 Å
O ×1 at 0.1065 0.6987 0.5408; neighbours 1 As at 1.61 Å
O ×1 at 0.4975 0.0897 0.3566; neighbours 1 As at 1.78 Å, 1 Ca at 2.45 Å
O ×1 at 0.5023 0.9105 0.6434; neighbours 1 As at 1.78 Å, 1 Ca at 2.45 Å
O ×1 at 0.5335 0.0496 0.8708; neighbours 1 Cu at 1.81 Å, 1 Al at 1.84 Å, 1 Ca at 2.35 Å
O ×1 at 0.4663 0.9503 0.1291; neighbours 1 Cu at 1.81 Å, 1 Al at 1.84 Å, 1 Ca at 2.35 Å
O ×1 at 0.8386 0.4008 0.8704; neighbours 1 Cu at 1.81 Å, 1 Al at 1.84 Å, 1 Ca at 2.31 Å
O ×1 at 0.1613 0.5990 0.1294; neighbours 1 Cu at 1.81 Å, 1 Al at 1.84 Å, 1 Ca at 2.31 Å
O ×1 at 0.4021 0.1840 0.4636; neighbours 1 O at 1.19 Å
O ×1 at 0.5976 0.8166 0.5362; neighbours 1 O at 1.19 Å
O ×1 at 0.1158 0.4296 0.6918; neighbours 1 O at 1.28 Å, 1 Ca at 2.62 Å
O ×1 at 0.8837 0.5701 0.3082; neighbours 1 O at 1.28 Å, 1 Ca at 2.62 Å
O ×1 at 0.2975 0.1069 0.5113; neighbours 1 O at 1.19 Å
O ×1 at 0.7031 0.8940 0.4889; neighbours 1 O at 1.19 Å
O ×1 at 0.5291 0.5017 0.5485; neighbours 1 O at 1.20 Å
O ×1 at 0.4730 0.4993 0.4543; neighbours 1 O at 1.20 Å
O ×1 at 0.7928 0.2706 0.6548; neighbours 1 O at 1.25 Å
O ×1 at 0.2075 0.7284 0.3450; neighbours 1 O at 1.25 Å
Volume 356.0 Å³ per formula unit, formation energy -3572 kJ/mol

### AlAs3Se4Cl4
Space group C2/c (No. 15), 96 atoms in the conventional cell
Cell: a = 20.507 Å, b = 12.331 Å, c = 13.569 Å, β = 127.82 °
Al ×8 at 0.7258 0.9583 0.4205; neighbours 4 Cl at 2.13–2.15 Å
As ×8 at 0.1170 0.8162 0.6179; neighbours 2 Se at 2.32–2.50 Å, 1 As at 2.46 Å
As ×8 at 0.4157 0.7939 0.5588; neighbours 2 Se at 2.32–2.51 Å, 1 As at 2.46 Å
As ×8 at 0.6040 0.7603 0.5810; neighbours 3 Se at 2.37–2.40 Å
Se ×8 at 0.4590 0.5986 0.5929; neighbours 1 Se at 2.32 Å, 2 As at 2.50 Å
Se ×8 at 0.9023 0.1030 0.8215; neighbours 1 Se at 2.32 Å, 1 As at 2.40 Å
Se ×8 at 0.4909 0.7138 0.3734; neighbours 2 As at 2.32–2.37 Å
Se ×8 at 0.5377 0.1187 0.1295; neighbours 2 As at 2.32–2.37 Å
Cl ×8 at 0.6752 0.6310 0.4236; neighbours 1 Al at 2.13 Å
Cl ×8 at 0.6141 0.9364 0.3972; neighbours 1 Al at 2.13 Å
Cl ×8 at 0.7884 0.5854 0.7451; neighbours 1 Al at 2.15 Å
Cl ×8 at 0.2432 0.1276 0.0485; neighbours 1 Al at 2.15 Å
Volume 338.8 Å³ per formula unit, formation energy -910 kJ/mol

### Cs3AlAs2
Space group P2_1/c (No. 14), 48 atoms in the conventional cell
Cell: a = 11.293 Å, b = 8.712 Å, c = 19.298 Å, β = 99.30 °
Cs ×4 at 0.3767 0.0648 0.1135; neighbours 6 As at 3.70–4.20 Å, 2 Al at 3.77–3.91 Å, 10 Cs at 3.83–5.67 Å
Cs ×4 at 0.1520 0.4822 0.9681; neighbours 6 As at 3.64–4.52 Å, 4 Al at 3.78–4.50 Å, 9 Cs at 3.84–5.83 Å
Cs ×4 at 0.9169 0.0570 0.7563; neighbours 4 As at 3.56–3.70 Å, 1 Al at 3.90 Å, 11 Cs at 4.15–5.83 Å
Cs ×4 at 0.7345 0.0772 0.0763; neighbours 3 Al at 3.61–4.18 Å, 5 As at 3.69–4.24 Å, 10 Cs at 3.88–5.79 Å
Cs ×4 at 0.2958 0.8806 0.6614; neighbours 5 As at 3.52–4.08 Å, 1 Al at 3.76 Å, 11 Cs at 3.96–5.34 Å
Cs ×4 at 0.6419 0.7614 0.2113; neighbours 4 As at 3.56–3.69 Å, 10 Cs at 3.83–5.75 Å, 1 Al at 3.88 Å
Al ×4 at 0.0445 0.1149 0.0547; neighbours 3 As at 2.33–2.43 Å, 1 Al at 2.96 Å, 6 Cs at 3.61–4.18 Å
Al ×4 at 0.5370 0.4450 0.0733; neighbours 3 As at 2.35–2.45 Å, 1 Al at 2.98 Å, 6 Cs at 3.76–4.50 Å
As ×4 at 0.9426 0.3370 0.4360; neighbours 2 Al at 2.43 Å, 7 Cs at 3.56–4.24 Å
As ×4 at 0.8937 0.7045 0.8582; neighbours 1 Al at 2.33 Å, 7 Cs at 3.52–3.84 Å
As ×4 at 0.5120 0.7889 0.5322; neighbours 2 Al at 2.44–2.45 Å, 8 Cs at 3.56–4.52 Å
As ×4 at 0.4012 0.8562 0.3115; neighbours 1 Al at 2.35 Å, 8 Cs at 3.58–4.20 Å
Volume 234.2 Å³ per formula unit, formation energy -376 kJ/mol

### CsAlH5As3O12
Space group Cc (No. 9), 88 atoms in the conventional cell
Cell: a = 4.617 Å, b = 14.705 Å, c = 14.955 Å, β = 93.44 °
Cs ×4 at 0.0021 0.0190 0.5049; neighbours 12 O at 3.06–3.95 Å
Al ×4 at 0.4673 0.3628 0.7458; neighbours 6 O at 1.87–1.92 Å
As ×4 at 0.9882 0.2823 0.8671; neighbours 4 O at 1.67–1.75 Å
As ×4 at 0.4739 0.0092 0.7543; neighbours 4 O at 1.66–1.71 Å
As ×4 at 0.9340 0.2945 0.6185; neighbours 4 O at 1.66–1.72 Å
H ×4 at 0.2976 0.1642 0.9034; neighbours 1 O at 0.97 Å
H ×4 at 0.3080 0.1481 0.7000; neighbours 1 O at 0.98 Å
H ×4 at 0.8156 0.0979 0.8292; neighbours 1 O at 0.98 Å
H ×4 at 0.1838 0.2840 0.4961; neighbours 1 O at 1.01 Å
H ×4 at 0.6216 0.1946 0.5518; neighbours 1 O at 1.00 Å
O ×4 at 0.2519 0.3564 0.8487; neighbours 1 As at 1.67 Å, 1 Al at 1.88 Å, 1 Cs at 3.13 Å
O ×4 at 0.7162 0.2707 0.7897; neighbours 1 As at 1.67 Å, 1 Al at 1.87 Å
O ×4 at 0.8786 0.2984 0.9701; neighbours 1 As at 1.67 Å, 2 Cs at 3.26–3.95 Å
O ×4 at 0.1253 0.1718 0.8632; neighbours 1 H at 0.97 Å, 1 As at 1.75 Å, 1 Cs at 3.58 Å
O ×4 at 0.2180 0.4548 0.6971; neighbours 1 As at 1.66 Å, 1 Al at 1.89 Å, 1 Cs at 3.37 Å
O ×4 at 0.7130 0.4532 0.8026; neighbours 1 As at 1.66 Å, 1 Al at 1.91 Å, 1 Cs at 3.26 Å
O ×4 at 0.3234 0.0853 0.6786; neighbours 1 H at 0.98 Å, 1 As at 1.71 Å, 1 Cs at 3.07 Å
O ×4 at 0.6359 0.0674 0.8431; neighbours 1 H at 0.98 Å, 1 As at 1.71 Å, 1 Cs at 3.14 Å
O ×4 at 0.6837 0.3707 0.6416; neighbours 1 As at 1.66 Å, 1 Al at 1.90 Å, 1 Cs at 3.07 Å
O ×4 at 0.2221 0.2728 0.6874; neighbours 1 As at 1.66 Å, 1 Al at 1.92 Å
O ×4 at 0.0456 0.3321 0.5169; neighbours 1 H at 1.01 Å, 1 As at 1.72 Å, 2 Cs at 3.48–3.72 Å
O ×4 at 0.7873 0.1897 0.5981; neighbours 1 H at 1.00 Å, 1 As at 1.70 Å, 1 Cs at 3.06 Å
Volume 253.3 Å³ per formula unit, formation energy -3579 kJ/mol

### Cs2Al2As2O7
Space group Imm2 (No. 44), 26 atoms in the conventional cell
Cell: a = 5.451 Å, b = 9.936 Å, c = 8.863 Å
Cs ×2 at 0.0000 0.5000 0.6570; neighbours 7 O at 3.01–3.86 Å
Cs ×2 at 0.5000 0.5000 0.3060; neighbours 14 O at 3.18–3.95 Å
Al ×4 at 0.5000 0.1627 0.5617; neighbours 4 O at 1.72–1.77 Å
As ×4 at 0.0000 0.7975 0.3836; neighbours 3 O at 1.75 Å
O ×8 at 0.7570 0.7441 0.4997; neighbours 1 As at 1.76 Å, 1 Al at 1.77 Å, 3 Cs at 3.10–3.95 Å
O ×2 at 0.0000 0.5000 0.9961; neighbours 2 Al at 1.72 Å, 3 Cs at 3.01–3.87 Å
O ×4 at 0.0000 0.6601 0.2604; neighbours 1 As at 1.75 Å, 1 Al at 1.76 Å, 3 Cs at 3.18–3.86 Å
Volume 240.0 Å³ per formula unit, formation energy -3062 kJ/mol

### MgCu4Al2Ga2As4O20
Space group P1 (No. 1), 33 atoms in the conventional cell
Cell: a = 5.594 Å, b = 7.458 Å, c = 10.660 Å, α = 89.99 °, β = 88.44 °, γ = 79.92 °
Mg ×1 at 0.4131 0.3209 0.9124; neighbours 5 O at 2.06–2.16 Å
Al ×1 at 0.5368 0.1410 0.6736; neighbours 4 O at 1.74–1.78 Å
Al ×1 at 0.9515 0.8548 0.1839; neighbours 4 O at 1.72–1.75 Å
Ga ×1 at 0.4391 0.8674 0.3171; neighbours 4 O at 1.81–1.83 Å
Ga ×1 at 0.0275 0.1274 0.8280; neighbours 4 O at 1.80–1.92 Å
Cu ×1 at 0.0860 0.4969 0.6332; neighbours 5 O at 2.10–2.42 Å
Cu ×1 at 0.4248 0.5329 0.1506; neighbours 4 O at 1.92–2.00 Å
Cu ×1 at 0.8979 0.5345 0.3555; neighbours 5 O at 1.94–2.29 Å
Cu ×1 at 0.6836 0.5415 0.7802; neighbours 3 O at 1.83–2.44 Å
As ×1 at 0.4104 0.2825 0.3935; neighbours 4 O at 1.67 Å
As ×1 at 0.0865 0.7145 0.9146; neighbours 4 O at 1.66–1.70 Å
As ×1 at 0.5434 0.7372 0.5855; neighbours 4 O at 1.68 Å
As ×1 at 0.9218 0.2675 0.1158; neighbours 4 O at 1.66–1.72 Å
O ×1 at 0.4064 0.1122 0.2909; neighbours 1 As at 1.68 Å, 1 Ga at 1.82 Å
O ×1 at 0.1354 0.8799 0.8158; neighbours 1 As at 1.68 Å, 1 Ga at 1.84 Å
O ×1 at 0.6043 0.9043 0.6784; neighbours 1 As at 1.68 Å, 1 Al at 1.74 Å
O ×1 at 0.9190 0.0896 0.2093; neighbours 1 As at 1.66 Å, 1 Al at 1.75 Å
O ×1 at 0.1298 0.3651 0.4482; neighbours 1 As at 1.67 Å, 2 Cu at 1.94–2.19 Å
O ×1 at 0.3469 0.5936 0.9715; neighbours 1 As at 1.70 Å, 1 Cu at 2.00 Å, 1 Mg at 2.10 Å
O ×1 at 0.8098 0.6351 0.5216; neighbours 1 As at 1.68 Å, 2 Cu at 1.94–2.10 Å
O ×1 at 0.6387 0.3313 0.0611; neighbours 1 As at 1.69 Å, 1 Cu at 1.98 Å, 1 Mg at 2.06 Å
O ×1 at 0.2614 0.2312 0.7504; neighbours 1 Al at 1.75 Å, 1 Ga at 1.81 Å, 1 Mg at 2.10 Å, 1 Cu at 2.42 Å
O ×1 at 0.2505 0.7606 0.2144; neighbours 1 Al at 1.74 Å, 1 Ga at 1.82 Å, 1 Cu at 1.92 Å
O ×1 at 0.7486 0.7621 0.2774; neighbours 1 Al at 1.72 Å, 1 Ga at 1.81 Å, 1 Cu at 1.95 Å
O ×1 at 0.7140 0.2122 0.7944; neighbours 1 Al at 1.78 Å, 1 Ga at 1.80 Å, 1 Mg at 2.12 Å, 1 Cu at 2.44 Å
O ×1 at 0.5375 0.4410 0.3164; neighbours 1 As at 1.69 Å, 2 Cu at 1.97–2.29 Å
O ×1 at 0.9805 0.5439 0.8485; neighbours 1 As at 1.66 Å, 2 Cu at 1.83–2.37 Å
O ×1 at 0.4184 0.5857 0.6715; neighbours 1 As at 1.69 Å, 2 Cu at 1.89–2.13 Å
O ×1 at 0.0255 0.4362 0.1865; neighbours 1 As at 1.66 Å, 1 Cu at 2.01 Å
O ×1 at 0.5785 0.2092 0.5182; neighbours 1 As at 1.68 Å, 1 Al at 1.75 Å
O ×1 at 0.8953 0.8206 0.0256; neighbours 1 As at 1.67 Å, 1 Al at 1.75 Å
O ×1 at 0.3427 0.8295 0.4790; neighbours 1 As at 1.68 Å, 1 Ga at 1.83 Å
O ×1 at 0.1157 0.2036 0.9897; neighbours 1 As at 1.72 Å, 1 Ga at 1.92 Å, 1 Mg at 2.16 Å
Volume 437.6 Å³ per formula unit, formation energy -5779 kJ/mol